## Crystal structures (calculated, ±0.05 eV/atom)

### YRh2In
Space group Fm-3m (No. 225), 16 atoms in the conventional cell
Cell: a = 6.545 Å
Y ×4 at 0.0000 0.0000 0.5000; neighbours 8 Rh at 2.83 Å, 6 In at 3.27 Å, 12 Y at 4.63 Å
In ×4 at 0.0000 0.5000 0.5000; neighbours 8 Rh at 2.83 Å, 6 Y at 3.27 Å
Rh ×8 at 0.7500 0.2500 0.2500; neighbours 4 In at 2.83 Å, 4 Y at 2.83 Å, 6 Rh at 3.27 Å
Volume 70.1 Å³ per formula unit, formation energy -0.815 eV/atom

### PbSe2
Space group I4/mcm (No. 140), 12 atoms in the conventional cell
Cell: a = 6.394 Å, c = 7.657 Å
Pb ×4 at 0.0000 0.0000 0.2500; neighbours 8 Se at 3.15 Å
Se ×8 at 0.1311 0.6311 0.0000; neighbours 1 Se at 2.37 Å, 4 Pb at 3.15 Å
Volume 78.3 Å³ per formula unit, formation energy -0.323 eV/atom

### LiNdMo2O8
Space group P2/c (No. 13), 24 atoms in the conventional cell
Cell: a = 4.984 Å, b = 5.860 Å, c = 10.884 Å, β = 111.18 °
Li ×2 at 0.5000 0.7964 0.7500; neighbours 4 O at 2.05–2.07 Å
Nd ×2 at 0.0000 0.2842 0.7500; neighbours 8 O at 2.27–2.72 Å
Mo ×4 at 0.7658 0.8167 0.5258; neighbours 6 O at 1.75–2.37 Å
O ×4 at 0.6252 0.8938 0.0952; neighbours 2 Mo at 1.97–2.08 Å, 1 Nd at 2.27 Å
O ×4 at 0.8019 0.3744 0.9084; neighbours 1 Mo at 1.76 Å, 1 Nd at 2.34 Å
O ×4 at 0.8748 0.9296 0.8808; neighbours 2 Mo at 1.83–2.37 Å, 1 Li at 2.05 Å, 1 Nd at 2.72 Å
O ×4 at 0.7120 0.6349 0.6424; neighbours 1 Mo at 1.75 Å, 1 Li at 2.07 Å, 1 Nd at 2.54 Å
Volume 148.2 Å³ per formula unit, formation energy -2.514 eV/atom